Crystal structures (calculated, ±0.03 eV/atom)

CaSn2S5
Space group P-1 (No. 2), 16 atoms in the conventional cell
Cell: a = 6.830 Å, b = 7.093 Å, c = 8.921 Å, α = 105.35 °, β = 102.54 °, γ = 106.35 °
Ca ×2 at 0.6301 0.3224 0.2979
Sn ×2 at 0.3041 0.6709 0.2384
Sn ×1 at 0.0000 0.0000 0.0000
Sn ×1 at 0.0000 0.0000 0.5000
S ×2 at 0.9104 0.1011 0.2591
S ×2 at 0.6693 0.0965 0.9098
S ×2 at 0.2901 0.3519 0.0536
S ×2 at 0.6130 0.7524 0.4682
S ×2 at 0.9582 0.3509 0.6243
Volume 189.8 Å³ per formula unit, formation energy -0.911 eV/atom

---

CaSn2S5
Space group Pc (No. 7), 32 atoms in the conventional cell
Cell: a = 10.224 Å, b = 6.983 Å, c = 12.521 Å, β = 109.36 °
Ca ×2 at 0.9831 0.5321 0.8686
Ca ×2 at 0.9479 0.0815 0.6144
Sn ×2 at 0.6050 0.9555 0.7002
Sn ×2 at 0.3493 0.3188 0.7717
Sn ×2 at 0.6997 0.5419 0.0748
Sn ×2 at 0.3344 0.2465 0.4559
S ×2 at 0.8058 0.7572 0.6659
S ×2 at 0.1732 0.0962 0.8304
S ×2 at 0.9932 0.2272 0.0022
S ×2 at 0.1824 0.7590 0.4812
S ×2 at 0.7775 0.6876 0.9380
S ×2 at 0.1753 0.2534 0.5616
S ×2 at 0.7870 0.2507 0.7352
S ×2 at 0.2065 0.6221 0.7739
S ×2 at 0.5160 0.9765 0.9858
S ×2 at 0.4635 0.5418 0.5400
Volume 210.9 Å³ per formula unit, formation energy -0.816 eV/atom

---

CaSn4S9
Space group P321 (No. 150), 42 atoms in the conventional cell
Cell: a = 13.974 Å, c = 6.237 Å
Ca ×3 at 0.3192 0.3192 0.0000
Sn ×1 at 0.0000 0.0000 0.0000
Sn ×2 at 0.3333 0.6667 0.8514
Sn ×3 at 0.8102 0.8102 0.5000
Sn ×6 at 0.5029 0.1407 0.6286
S ×3 at 0.4614 0.4614 0.5000
S ×6 at 0.6337 0.1743 0.9054
S ×6 at 0.1654 0.1186 0.2439
S ×6 at 0.3247 0.0847 0.7825
S ×6 at 0.4897 0.2459 0.3469
Volume 351.6 Å³ per formula unit, formation energy -0.636 eV/atom